Relaxed crystal structure (calculated, from a machine-learned potential, ±0.05 eV/atom)

### Li3Yb
Space group P2_1/m (No. 11), 8 atoms in the conventional cell
Cell: a = 6.448 Å, b = 4.231 Å, c = 7.961 Å, β = 103.31 °
Li ×2 at 0.6973 0.7500 0.2459; neighbours 5 Li at 2.85–2.94 Å, 4 Yb at 3.38–3.57 Å
Li ×2 at 0.1065 0.7500 0.9213; neighbours 6 Li at 2.94–3.06 Å, 3 Yb at 3.69–3.81 Å
Li ×2 at 0.5939 0.7500 0.8758; neighbours 5 Li at 2.85–3.06 Å, 3 Yb at 3.50–3.89 Å
Yb ×2 at 0.7710 0.2500 0.5869; neighbours 10 Li at 3.38–3.89 Å, 6 Yb at 4.05–4.23 Å
Volume 105.7 Å³ per formula unit, formation energy 0.047 eV/atom